Crystal structure (calculated, ±0.7 kcal/mol per atom)

KI
Space group Fm-3m (No. 225), 8 atoms in the conventional cell
Cell: a = 6.983 Å
K ×4 at 0.5000 0.5000 0.0000; neighbours 6 I at 3.49 Å
I ×4 at 0.0000 0.5000 0.0000; neighbours 6 K at 3.49 Å
Volume 85.1 Å³ per formula unit, formation energy -79 kcal/mol
Same arrangement of atoms: MgSe, AlN, TiN, CeSe